Crystal structures of Ho2FeSi4 (computed, ±5 kJ/mol)

A) Amm2, 126.5 Å³ per formula unit, energy above the lowest 69.1 kJ/mol
   Ho: 2 Fe at 3.00 Å, 11 Si at 3.01–3.18 Å, 6 Ho at 3.98–4.00 Å
   Ho: 2 Fe at 2.99 Å, 11 Si at 3.04–3.13 Å, 6 Ho at 3.98–4.00 Å
   Fe: 4 Si at 2.18–2.21 Å, 4 Ho at 2.99 Å
   Si: 3 Si at 2.36–2.43 Å, 6 Ho at 3.04–3.07 Å
   Si: 3 Si at 2.36–2.39 Å, 6 Ho at 3.01–3.13 Å
   Si: 2 Fe at 2.21 Å, 1 Si at 2.43 Å, 5 Ho at 3.10–3.18 Å
   Si: 2 Fe at 2.18 Å, 1 Si at 2.39 Å, 5 Ho at 3.12 Å
B) Amm2, 120.8 Å³ per formula unit, energy above the lowest 0.0 kJ/mol
   Ho: 10 Si at 2.88–2.99 Å, 1 Fe at 3.08 Å, 6 Ho at 3.65–4.07 Å
   Ho: 10 Si at 2.97–3.18 Å, 4 Fe at 3.15 Å, 6 Ho at 3.65–4.07 Å
   Fe: 5 Si at 2.20–2.26 Å, 5 Ho at 3.08–3.15 Å
   Si: 1 Fe at 2.26 Å, 2 Si at 2.51 Å, 6 Ho at 2.97–2.99 Å
   Si: 2 Si at 2.51 Å, 6 Ho at 2.90–3.18 Å
   Si: 2 Fe at 2.25 Å, 4 Ho at 2.93–3.07 Å
   Si: 2 Fe at 2.20 Å, 4 Ho at 2.88–3.12 Å

Crystal structures of Ho2P4O13 (±7 meV/atom)

a) C222_1, 258.3 Å³ per formula unit, energy above the lowest 0 meV/atom; a = 7.006 Å, b = 17.244 Å, c = 8.551 Å
   Ho: 7 O at 2.20–2.50 Å
   P: 4 O at 1.48–1.61 Å
   O: 1 to 2 P at 1.48–1.61 Å, 0 to 2 Ho at 2.20–2.50 Å

b) C2/c, 242.2 Å³ per formula unit, energy above the lowest 17 meV/atom; a = 11.731 Å, b = 6.716 Å, c = 12.832 Å, β = 106.6 °
   Ho: 8 O at 2.20–2.59 Å
   P: 4 O at 1.48–1.59 Å
   O: 1 to 2 P at 1.48–1.59 Å, 0 to 2 Ho at 2.20–2.59 Å

c) P2_1/c, 262.1 Å³ per formula unit, energy above the lowest 18 meV/atom; a = 9.196 Å, b = 8.659 Å, c = 13.913 Å, β = 108.9 °
   Ho: 7 O at 2.18–2.72 Å
   P: 4 O at 1.48–1.60 Å
   O: 1 to 2 P at 1.48–1.60 Å, 0 to 2 Ho at 2.18–2.72 Å

d) P2_1/c, 282.0 Å³ per formula unit, energy above the lowest 33 meV/atom; a = 8.946 Å, b = 9.509 Å, c = 13.908 Å, β = 107.5 °
   Ho: 6 O at 2.17–2.37 Å
   P: 4 O at 1.48–1.60 Å
   O: 1 to 2 P at 1.48–1.60 Å, 0 to 2 Ho at 2.17–2.37 Å

Crystal structures of Ho2S3

A) P2_1/m, 116.2 Å³ per formula unit, energy above the lowest 7 meV/atom; a = 10.105 Å, b = 4.005 Å, c = 17.430 Å, β = 98.7 °
   Ho: 6 to 7 S at 2.62–2.94 Å
   S: 4 to 5 Ho at 2.62–2.94 Å
B) Pnma, 104.6 Å³ per formula unit, energy above the lowest 0 meV/atom; a = 10.530 Å, b = 3.832 Å, c = 10.373 Å
   Ho: 7 to 8 S at 2.72–3.30 Å
   S: 5 Ho at 2.72–3.30 Å
C) R-3c, 123.3 Å³ per formula unit, energy above the lowest 25 meV/atom; a = 6.851 Å, c = 18.198 Å
   Ho: 6 S at 2.68–2.76 Å
   S: 4 Ho at 2.68–2.76 Å

Crystal structures of Ho2Sb2O7 (±7 kJ/mol)

1) Ima2, 141.6 Å³ per formula unit, energy above the lowest 0.0 kJ/mol; a = 7.482 Å, b = 7.060 Å, c = 10.720 Å
   Ho: 7 to 8 O at 2.20–2.66 Å
   Sb: 4 to 6 O at 1.95–2.45 Å
   O: 1 to 2 Sb at 1.95–2.45 Å, 1 to 3 Ho at 2.20–2.66 Å

2) P3_1, 146.0 Å³ per formula unit, energy above the lowest 24.3 kJ/mol; a = 7.436 Å, c = 18.300 Å
   Ho: 7 to 8 O at 2.17–3.00 Å
   Sb: 4 to 6 O at 1.92–2.38 Å
   O: 0 to 3 Sb at 1.92–2.38 Å, 1 to 3 Ho at 2.17–3.00 Å